Crystal structure (computed, from a machine-learned potential, ±5 kJ/mol per atom)

### Mg2Ta3N5
Space group C2/c (No. 15), 40 atoms in the conventional cell
Cell: a = 5.320 Å, b = 15.350 Å, c = 5.272 Å, β = 108.87 °
Mg ×4; neighbours 6 N at 2.10–2.18 Å
Mg ×4; neighbours 6 N at 2.15–2.18 Å
Ta ×4; neighbours 6 N at 2.13–2.20 Å
Ta ×4; neighbours 6 N at 2.12–2.20 Å
Ta ×4; neighbours 6 N at 2.15–2.22 Å
N ×8; neighbours 3 Ta at 2.13–2.22 Å, 3 Mg at 2.17 Å
N ×8; neighbours 2 Mg at 2.10–2.15 Å, 4 Ta at 2.12–2.21 Å
N ×4; neighbours 2 Mg at 2.15 Å, 4 Ta at 2.20 Å
Volume 101.8 Å³ per formula unit, formation energy -1148 kJ/mol